# Relaxed crystal structures (computed, from a machine-learned potential, ±3 kJ/mol per atom)

Li5Cu2Ni5O12
Space group C2 (No. 5), 48 atoms in the conventional cell
Cell: a = 5.156 Å, b = 8.518 Å, c = 9.471 Å, β = 97.28 °
Li ×4 at 0.2508 0.5951 0.7461; neighbours 6 O at 2.01–2.28 Å
Li ×4 at 0.2484 0.4085 0.2558; neighbours 6 O at 1.98–2.29 Å
Li ×2 at 0.0000 0.0798 0.5000; neighbours 6 O at 2.01–2.22 Å
Cu ×2 at 0.0000 0.7391 0.5000; neighbours 6 O at 1.85–2.41 Å
Cu ×2 at 0.0000 0.2574 0.0000; neighbours 6 O at 1.84–2.40 Å
Ni ×2 at 0.0000 0.9191 0.0000; neighbours 6 O at 2.00–2.08 Å
Ni ×4 at 0.2475 0.7509 0.2524; neighbours 6 O at 1.86–2.12 Å
Ni ×2 at 0.0000 0.5915 0.0000; neighbours 6 O at 2.00–2.11 Å
Ni ×2 at 0.0000 0.4093 0.5000; neighbours 6 O at 1.89–2.13 Å
O ×4 at 0.6202 0.3911 0.3843; neighbours 1 Cu at 1.85 Å, 2 Ni at 1.90–2.13 Å, 3 Li at 2.08–2.28 Å
O ×4 at 0.0785 0.7547 0.8604; neighbours 3 Ni at 1.87–2.00 Å, 2 Li at 1.99–2.01 Å, 1 Cu at 2.40 Å
O ×4 at 0.0981 0.5810 0.3843; neighbours 1 Cu at 1.85 Å, 2 Ni at 1.93–2.12 Å, 3 Li at 2.05–2.22 Å
O ×4 at 0.1252 0.4102 0.8884; neighbours 1 Cu at 1.84 Å, 3 Ni at 2.02–2.08 Å, 2 Li at 2.22 Å
O ×4 at 0.0695 0.2542 0.3669; neighbours 2 Ni at 1.86–1.89 Å, 3 Li at 1.98–2.02 Å, 1 Cu at 2.41 Å
O ×4 at 0.6229 0.6063 0.8839; neighbours 1 Cu at 1.86 Å, 3 Ni at 1.96–2.11 Å, 2 Li at 2.18–2.29 Å
Volume 206.3 Å³ per formula unit, formation energy -3225 kJ/mol

Li5Cu2Ni3O10
Space group P1 (No. 1), 20 atoms in the conventional cell
Cell: a = 5.666 Å, b = 5.695 Å, c = 6.796 Å, α = 103.57 °, β = 92.98 °, γ = 113.12 °
Li ×1 at 0.6052 0.2443 0.0035; neighbours 4 O at 1.89–2.17 Å
Li ×1 at 0.2003 0.1157 0.6548; neighbours 3 O at 1.93–1.99 Å
Li ×1 at 0.5200 0.5019 0.4968; neighbours 6 O at 1.95–2.22 Å
Li ×1 at 0.7726 0.9157 0.2839; neighbours 3 O at 1.93–2.05 Å
Li ×1 at 0.3943 0.7646 0.9457; neighbours 3 O at 1.83–1.92 Å
Cu ×1 at 0.2536 0.9355 0.2844; neighbours 5 O at 1.89–2.23 Å
Cu ×1 at 0.7351 0.0157 0.7066; neighbours 3 O at 1.98–2.05 Å
Ni ×1 at 1.0000 0.4872 0.5094; neighbours 4 O at 1.85–1.96 Å
Ni ×1 at 0.1013 0.2796 0.1285; neighbours 6 O at 1.99–2.14 Å
Ni ×1 at 0.9020 0.7253 0.8797; neighbours 6 O at 1.99–2.12 Å
O ×1 at 0.1097 0.2010 0.4056; neighbours 3 Li at 1.93–2.22 Å, 2 Ni at 1.96–2.04 Å, 1 Cu at 2.02 Å
O ×1 at 0.0651 0.4688 0.9192; neighbours 1 O at 1.55 Å, 1 Li at 1.92 Å, 2 Ni at 2.02–2.07 Å
O ×1 at 0.4208 0.6495 0.2806; neighbours 1 O at 1.52 Å, 2 Li at 1.97–2.01 Å, 1 Ni at 2.14 Å, 1 Cu at 2.18 Å
O ×1 at 0.7448 0.9730 0.9977; neighbours 3 Li at 1.83–2.05 Å, 2 Ni at 1.99–2.06 Å, 1 Cu at 2.05 Å
O ×1 at 0.3158 0.7395 0.4708; neighbours 1 O at 1.52 Å, 1 Ni at 1.88 Å, 1 Cu at 1.97 Å, 1 Li at 2.13 Å
O ×1 at 0.6753 0.2539 0.5582; neighbours 1 O at 1.54 Å, 1 Ni at 1.90 Å, 1 Cu at 1.98 Å, 1 Li at 2.04 Å
O ×1 at 0.2655 0.0309 0.0354; neighbours 2 Li at 1.89–1.92 Å, 1 Cu at 1.89 Å, 2 Ni at 1.99–2.12 Å
O ×1 at 0.5681 0.3820 0.7360; neighbours 1 O at 1.54 Å, 3 Li at 1.95–2.17 Å, 1 Ni at 2.09 Å
O ×1 at 0.9388 0.5459 0.1058; neighbours 1 O at 1.55 Å, 1 Li at 1.94 Å, 2 Ni at 2.08 Å, 1 Cu at 2.23 Å
O ×1 at 0.9118 0.7703 0.5974; neighbours 2 Ni at 1.85–2.00 Å, 2 Li at 1.93–2.10 Å, 1 Cu at 2.05 Å
Volume 193.5 Å³ per formula unit, formation energy -2080 kJ/mol

Li5Cu5Ni2O12
Space group C2 (No. 5), 48 atoms in the conventional cell
Cell: a = 5.276 Å, b = 8.352 Å, c = 9.398 Å, β = 94.06 °
Li ×4 at 0.2454 0.0875 0.2553; neighbours 6 O at 2.04–2.15 Å
Li ×4 at 0.2404 0.9108 0.7470; neighbours 6 O at 1.97–2.17 Å
Li ×2 at 0.5000 0.5815 0.5000; neighbours 6 O at 2.00–2.31 Å
Cu ×2 at 0.5000 0.4176 0.0000; neighbours 6 O at 1.95–2.35 Å
Cu ×4 at 0.7437 0.7477 0.7473; neighbours 4 O at 1.90–1.98 Å
Cu ×2 at 0.5000 0.0793 0.0000; neighbours 6 O at 1.95–2.36 Å
Cu ×2 at 0.5000 0.9210 0.5000; neighbours 6 O at 1.87–2.36 Å
Ni ×2 at 0.5000 0.2559 0.5000; neighbours 6 O at 1.86–1.92 Å
Ni ×2 at 0.5000 0.7487 0.0000; neighbours 6 O at 1.86–1.91 Å
O ×4 at 0.8965 0.9028 0.6322; neighbours 1 Ni at 1.86 Å, 2 Cu at 1.90–2.36 Å, 3 Li at 2.04 Å
O ×4 at 0.3284 0.2482 0.0992; neighbours 1 Ni at 1.91 Å, 2 Cu at 1.95 Å, 2 Li at 2.03–2.06 Å
O ×4 at 0.3968 0.0914 0.6206; neighbours 1 Ni at 1.89 Å, 2 Cu at 1.92–1.98 Å, 3 Li at 2.12–2.31 Å
O ×4 at 0.4007 0.9046 0.1260; neighbours 1 Ni at 1.86 Å, 3 Cu at 1.96–2.35 Å, 2 Li at 2.15–2.17 Å
O ×4 at 0.3320 0.7613 0.5970; neighbours 1 Cu at 1.87 Å, 1 Ni at 1.92 Å, 3 Li at 1.97–2.07 Å
O ×4 at 0.9018 0.0937 0.1279; neighbours 1 Ni at 1.86 Å, 3 Cu at 1.94–2.36 Å, 2 Li at 2.10 Å
Volume 206.5 Å³ per formula unit, formation energy -2912 kJ/mol

Li2CuNiO4
Space group Imma (No. 74), 32 atoms in the conventional cell
Cell: a = 5.551 Å, b = 5.555 Å, c = 8.850 Å
Li ×4 at 0.7500 0.7500 0.7500; neighbours 4 O at 2.05 Å
Li ×4 at 0.0000 0.0000 0.0000; neighbours 6 O at 2.04–2.10 Å
Cu ×4 at 0.0000 0.0000 0.5000; neighbours 6 O at 1.94–2.33 Å
Ni ×4 at 0.7500 0.2500 0.7500; neighbours 6 O at 1.89 Å
O ×8 at 0.5000 0.0198 0.7368; neighbours 2 Ni at 1.89 Å, 3 Li at 2.05–2.10 Å, 1 Cu at 2.33 Å
O ×8 at 0.2621 0.2500 0.9649; neighbours 1 Ni at 1.90 Å, 2 Cu at 1.94 Å, 2 Li at 2.04 Å
Volume 68.2 Å³ per formula unit, formation energy -1070 kJ/mol

Li4CuNi3P4O16
Space group Pm (No. 6), 28 atoms in the conventional cell
Cell: a = 4.655 Å, b = 5.887 Å, c = 9.921 Å, β = 90.77 °
Li ×2 at 0.9930 0.2487 0.9975; neighbours 6 O at 2.05–2.17 Å
Li ×2 at 0.5050 0.7533 0.5006; neighbours 6 O at 2.08–2.14 Å
Cu ×1 at 0.0456 0.5000 0.7184; neighbours 6 O at 1.96–2.30 Å
Ni ×1 at 0.9805 0.0000 0.2747; neighbours 6 O at 2.01–2.13 Å
Ni ×1 at 0.5169 0.0000 0.7775; neighbours 6 O at 2.03–2.12 Å
Ni ×1 at 0.4805 0.5000 0.2247; neighbours 6 O at 2.01–2.14 Å
P ×1 at 0.9227 0.5000 0.4070; neighbours 4 O at 1.52–1.55 Å
P ×1 at 0.5809 0.5000 0.9042; neighbours 4 O at 1.53 Å
P ×1 at 0.4119 0.0000 0.0945; neighbours 4 O at 1.52–1.56 Å
P ×1 at 0.0829 0.0000 0.5933; neighbours 4 O at 1.52–1.55 Å
O ×1 at 0.8118 0.5000 0.5529; neighbours 1 P at 1.54 Å, 1 Cu at 1.96 Å, 2 Li at 2.12 Å
O ×2 at 0.7778 0.2934 0.3363; neighbours 1 P at 1.55 Å, 2 Ni at 2.06–2.14 Å, 1 Li at 2.10 Å
O ×1 at 0.7573 0.0000 0.5976; neighbours 1 P at 1.52 Å, 2 Li at 2.09 Å, 1 Ni at 2.12 Å
O ×1 at 0.7380 0.0000 0.0997; neighbours 1 P at 1.52 Å, 1 Ni at 2.06 Å, 2 Li at 2.15 Å
O ×2 at 0.7167 0.2903 0.8366; neighbours 1 P at 1.54 Å, 1 Ni at 2.03 Å, 1 Li at 2.05 Å, 1 Cu at 2.30 Å
O ×1 at 0.6950 0.5000 0.0506; neighbours 1 P at 1.54 Å, 1 Ni at 2.01 Å, 2 Li at 2.10 Å
O ×1 at 0.2887 0.0000 0.9503; neighbours 1 P at 1.53 Å, 1 Ni at 2.03 Å, 2 Li at 2.07 Å
O ×2 at 0.2729 0.7931 0.1666; neighbours 1 P at 1.56 Å, 2 Ni at 2.06–2.13 Å, 1 Li at 2.12 Å
O ×1 at 0.2518 0.5000 0.8952; neighbours 1 P at 1.53 Å, 1 Cu at 1.99 Å, 2 Li at 2.17 Å
O ×1 at 0.2485 0.5000 0.4023; neighbours 1 P at 1.52 Å, 1 Ni at 2.08 Å, 2 Li at 2.14 Å
O ×2 at 0.2267 0.7957 0.6662; neighbours 1 P at 1.55 Å, 1 Cu at 2.01 Å, 1 Ni at 2.11 Å, 1 Li at 2.12 Å
O ×1 at 0.2027 0.0000 0.4498; neighbours 1 P at 1.54 Å, 1 Ni at 2.01 Å, 2 Li at 2.08 Å
Volume 271.8 Å³ per formula unit, formation energy -6111 kJ/mol

Li2CuNiP2O8
Space group P2_1/m (No. 11), 28 atoms in the conventional cell
Cell: a = 4.661 Å, b = 5.945 Å, c = 9.862 Å, β = 91.54 °
Li ×2 at 0.0000 0.0000 0.5000; neighbours 6 O at 2.07–2.19 Å
Li ×2 at 0.5000 0.0000 0.0000; neighbours 6 O at 2.11–2.14 Å
Cu ×2 at 0.0483 0.7500 0.2187; neighbours 6 O at 1.94–2.30 Å
Ni ×2 at 0.5198 0.2500 0.2779; neighbours 6 O at 2.01–2.12 Å
P ×2 at 0.5870 0.7500 0.4037; neighbours 4 O at 1.53 Å
P ×2 at 0.0778 0.2500 0.0927; neighbours 4 O at 1.52–1.55 Å
O ×2 at 0.2956 0.2500 0.4491; neighbours 1 P at 1.54 Å, 1 Ni at 2.01 Å, 2 Li at 2.10 Å
O ×2 at 0.2580 0.7500 0.3946; neighbours 1 P at 1.53 Å, 1 Cu at 1.97 Å, 2 Li at 2.19 Å
O ×4 at 0.7199 0.9583 0.3357; neighbours 1 P at 1.55 Å, 1 Ni at 2.04 Å, 1 Li at 2.07 Å, 1 Cu at 2.30 Å
O ×4 at 0.2249 0.4528 0.1643; neighbours 1 P at 1.55 Å, 1 Cu at 2.03 Å, 1 Li at 2.11 Å, 1 Ni at 2.12 Å
O ×2 at 0.7527 0.2500 0.0968; neighbours 1 P at 1.52 Å, 2 Li at 2.11 Å, 1 Ni at 2.11 Å
O ×2 at 0.8119 0.7500 0.0536; neighbours 1 P at 1.54 Å, 1 Cu at 1.94 Å, 2 Li at 2.14 Å
Volume 136.6 Å³ per formula unit, formation energy -3000 kJ/mol

Li4Cu3Ni3Te2O16
Space group P1 (No. 1), 28 atoms in the conventional cell
Cell: a = 5.716 Å, b = 5.782 Å, c = 9.583 Å, α = 88.69 °, β = 86.35 °, γ = 61.08 °
Li ×1 at 0.6560 0.6882 0.0889; neighbours 4 O at 1.88–2.05 Å
Li ×1 at 0.0166 0.0093 0.0162; neighbours 4 O at 1.82–1.98 Å
Li ×1 at 0.0146 0.9869 0.5163; neighbours 4 O at 1.83–1.99 Å
Li ×1 at 0.3242 0.3137 0.5856; neighbours 4 O at 1.89–2.00 Å
Cu ×1 at 0.8265 0.3344 0.7884; neighbours 6 O at 1.83–2.36 Å
Cu ×1 at 0.8379 0.8239 0.7879; neighbours 6 O at 1.89–2.25 Å
Cu ×1 at 0.6650 0.1713 0.2883; neighbours 6 O at 1.90–2.29 Å
Ni ×1 at 0.3418 0.8271 0.7856; neighbours 6 O at 1.84–2.13 Å
Ni ×1 at 0.1720 0.1697 0.2868; neighbours 6 O at 1.83–2.09 Å
Ni ×1 at 0.1667 0.6616 0.2877; neighbours 6 O at 1.84–2.14 Å
Te ×1 at 0.6649 0.6484 0.5156; neighbours 6 O at 1.90–1.98 Å
Te ×1 at 0.3309 0.3521 0.0191; neighbours 6 O at 1.88–1.98 Å
O ×1 at 0.8380 0.3211 0.4088; neighbours 1 Te at 1.94 Å, 1 Ni at 1.98 Å, 1 Li at 1.99 Å, 1 Cu at 2.02 Å
O ×1 at 0.9546 0.4757 0.6456; neighbours 2 Cu at 1.86–2.25 Å, 1 Li at 1.90 Å, 1 Te at 1.97 Å
O ×1 at 0.6545 0.6571 0.8759; neighbours 2 Cu at 1.83–1.89 Å, 1 Ni at 1.84 Å, 1 Li at 2.05 Å
O ×1 at 0.0126 0.0047 0.7072; neighbours 1 Li at 1.83 Å, 2 Cu at 1.84–1.89 Å, 1 Ni at 1.85 Å
O ×1 at 0.0189 0.9918 0.2055; neighbours 1 Li at 1.82 Å, 2 Ni at 1.85 Å, 1 Cu at 1.90 Å
O ×1 at 0.8606 0.8022 0.4218; neighbours 1 Te at 1.91 Å, 1 Ni at 1.94 Å, 1 Li at 1.95 Å, 1 Cu at 2.28 Å
O ×1 at 0.4710 0.5282 0.6369; neighbours 1 Li at 1.89 Å, 1 Te at 1.90 Å, 1 Ni at 2.08 Å, 1 Cu at 2.36 Å
O ×1 at 0.5219 0.9483 0.6491; neighbours 1 Ni at 1.94 Å, 1 Li at 1.96 Å, 1 Te at 1.98 Å, 1 Cu at 2.13 Å
O ×1 at 0.6790 0.1907 0.9218; neighbours 2 Cu at 1.88–2.25 Å, 1 Te at 1.93 Å, 1 Li at 1.97 Å
O ×1 at 0.3585 0.8263 0.4047; neighbours 1 Te at 1.92 Å, 1 Li at 1.97 Å, 2 Ni at 2.09–2.14 Å
O ×1 at 0.4793 0.0545 0.1514; neighbours 1 Li at 1.94 Å, 1 Ni at 1.96 Å, 1 Te at 1.98 Å, 1 Cu at 2.05 Å
O ×1 at 0.4482 0.5276 0.1458; neighbours 1 Li at 1.88 Å, 1 Ni at 1.90 Å, 1 Te at 1.94 Å, 1 Cu at 2.29 Å
O ×1 at 0.3158 0.3414 0.3778; neighbours 2 Ni at 1.83 Å, 1 Cu at 1.90 Å, 1 Li at 2.00 Å
O ×1 at 0.2040 0.1700 0.9143; neighbours 1 Te at 1.88 Å, 1 Li at 1.94 Å, 1 Ni at 2.13 Å, 1 Cu at 2.30 Å
O ×1 at 0.0192 0.4891 0.1498; neighbours 1 Te at 1.94 Å, 1 Li at 1.95 Å, 2 Ni at 2.09–2.11 Å
O ×1 at 0.1684 0.6739 0.9094; neighbours 1 Te at 1.95 Å, 1 Ni at 1.96 Å, 1 Li at 1.98 Å, 1 Cu at 2.08 Å
Volume 276.7 Å³ per formula unit, formation energy -3568 kJ/mol

Li2CuNiV4O12
Space group P1 (No. 1), 20 atoms in the conventional cell
Cell: a = 5.697 Å, b = 6.602 Å, c = 6.785 Å, α = 78.84 °, β = 75.15 °, γ = 71.92 °
Li ×1 at 0.5190 0.7073 0.2656; neighbours 4 O at 1.96–2.23 Å
Li ×1 at 0.0668 0.2676 0.7098; neighbours 5 O at 2.08–2.27 Å
V ×1 at 0.9939 0.3775 0.1998; neighbours 4 O at 1.65–1.78 Å
V ×1 at 0.5265 0.1632 0.3915; neighbours 5 O at 1.70–2.27 Å
V ×1 at 0.9950 0.8211 0.6210; neighbours 4 O at 1.67–1.81 Å
V ×1 at 0.5199 0.6205 0.7918; neighbours 4 O at 1.63–1.83 Å
Cu ×1 at 0.9954 0.9206 0.0912; neighbours 6 O at 1.99–2.31 Å
Ni ×1 at 0.4895 0.0757 0.9304; neighbours 6 O at 1.97–2.15 Å
O ×1 at 0.1070 0.2006 0.0153; neighbours 1 V at 1.74 Å, 1 Ni at 2.05 Å, 1 Cu at 2.07 Å, 1 Li at 2.09 Å
O ×1 at 0.9847 0.6233 0.0833; neighbours 1 V at 1.65 Å, 1 Cu at 1.99 Å
O ×1 at 0.5679 0.9969 0.2069; neighbours 1 V at 1.75 Å, 1 Li at 1.97 Å, 1 Ni at 1.97 Å, 1 Cu at 2.28 Å
O ×1 at 0.1813 0.3199 0.3799; neighbours 2 V at 1.74–1.93 Å, 1 Li at 2.16 Å
O ×1 at 0.9283 0.9623 0.4000; neighbours 2 V at 1.67–2.27 Å, 1 Cu at 2.09 Å
O ×1 at 0.6713 0.3977 0.3136; neighbours 2 V at 1.78–1.90 Å, 1 Li at 1.96 Å
O ×1 at 0.8446 0.6052 0.6806; neighbours 2 V at 1.79–1.81 Å, 1 Li at 2.19 Å
O ×1 at 0.4449 0.0932 0.6488; neighbours 1 V at 1.70 Å, 1 Ni at 1.97 Å, 1 Li at 2.08 Å
O ×1 at 0.3277 0.7073 0.5957; neighbours 2 V at 1.78–1.83 Å, 1 Li at 2.23 Å
O ×1 at 0.8883 0.9913 0.7985; neighbours 1 V at 1.68 Å, 1 Cu at 2.15 Å, 1 Ni at 2.15 Å, 1 Li at 2.27 Å
O ×1 at 0.5234 0.3746 0.8918; neighbours 1 V at 1.63 Å, 1 Ni at 2.00 Å
O ×1 at 0.4246 0.7741 0.9845; neighbours 1 V at 1.69 Å, 1 Li at 2.04 Å, 1 Ni at 2.08 Å, 1 Cu at 2.31 Å
Volume 232.6 Å³ per formula unit, formation energy -4124 kJ/mol